## Relaxed crystal structure (calculated, machine-learned potential, ±0.03 eV/atom)

ZnAl2S4
Space group P-3m1 (No. 164), 14 atoms in the conventional cell
Cell: a = 3.682 Å, c = 24.475 Å
Al ×2 at 0.0000 0.0000 0.2466
Al ×2 at 0.6667 0.3333 0.3961
Zn ×2 at 0.6667 0.3333 0.9184
S ×2 at 0.6667 0.3333 0.7955
S ×2 at 0.6667 0.3333 0.0654
S ×2 at 0.6667 0.3333 0.3078
S ×2 at 0.6667 0.3333 0.5655
Volume 143.7 Å³ per formula unit, formation energy -1.084 eV/atom

## Relaxed crystal structures (±3 kJ/mol per atom)

ZnAl2S4
Space group Cm (No. 8), 14 atoms in the conventional cell
Cell: a = 13.814 Å, b = 3.669 Å, c = 6.383 Å, β = 117.29 °
Al ×2 at 0.7617 0.0000 0.4291
Al ×2 at 0.7673 0.5000 0.9287
Zn ×2 at 0.9739 0.5000 0.8206
S ×2 at 0.6840 0.0000 0.0166
S ×2 at 0.9384 0.0000 0.5756
S ×2 at 0.6860 0.5000 0.5187
S ×2 at 0.9387 0.5000 0.1273
Volume 143.8 Å³ per formula unit, formation energy -750 kJ/mol

---

ZnAl2S4
Space group Pm (No. 6), 7 atoms in the conventional cell
Cell: a = 6.066 Å, b = 3.637 Å, c = 6.512 Å, β = 90.39 °
Al ×1 at 0.5188 0.5000 0.8293
Al ×1 at 0.9755 0.5000 0.1496
Zn ×1 at 0.5097 0.0000 0.3483
S ×1 at 0.8923 0.0000 0.3436
S ×1 at 0.8766 0.5000 0.8305
S ×1 at 0.3638 0.5000 0.1563
S ×1 at 0.3634 0.0000 0.6758
Volume 143.7 Å³ per formula unit, formation energy -815 kJ/mol

---

ZnAl2S4
Space group R3m (No. 160), 21 atoms in the conventional cell
Cell: a = 3.648 Å, c = 35.112 Å
Al ×3 at 0.3333 0.6667 0.6671
Al ×3 at 0.3333 0.6667 0.8973
Zn ×3 at 0.0000 0.0000 0.7718
S ×3 at 0.3333 0.6667 0.7931
S ×3 at 0.0000 0.0000 0.8732
S ×3 at 0.0000 0.0000 0.6991
S ×3 at 0.3333 0.6667 0.9609
Volume 134.9 Å³ per formula unit, formation energy -774 kJ/mol

---

ZnAl2S4
Space group I-4 (No. 82), 14 atoms in the conventional cell
Cell: a = 5.276 Å, c = 10.280 Å
Al ×2 at 0.0000 0.0000 0.0000
Al ×2 at 0.5000 0.0000 0.7500
Zn ×2 at 0.0000 0.0000 0.5000
S ×8 at 0.7448 0.7397 0.6308
Volume 143.1 Å³ per formula unit, formation energy -857 kJ/mol

---

ZnAl2S4
Space group R-3m (No. 166), 21 atoms in the conventional cell
Cell: a = 3.650 Å, c = 36.227 Å
Al ×6 at 0.0000 0.0000 0.7624
Zn ×3 at 0.3333 0.6667 0.6667
S ×6 at 0.0000 0.0000 0.8777
S ×6 at 0.3333 0.6667 0.9637
Volume 139.3 Å³ per formula unit, formation energy -790 kJ/mol

---

Zn2Al2S5
Space group P2_1 (No. 4), 18 atoms in the conventional cell
Cell: a = 6.472 Å, b = 6.104 Å, c = 9.829 Å, β = 109.16 °
Al ×2 at 0.6622 0.8789 0.5008
Al ×2 at 0.8718 0.8756 0.8971
Zn ×2 at 0.4698 0.8797 0.1126
Zn ×2 at 0.2577 0.8649 0.6895
S ×2 at 0.4600 0.4917 0.0999
S ×2 at 0.0744 0.5084 0.3009
S ×2 at 0.6670 0.5080 0.5091
S ×2 at 0.2483 0.4868 0.6886
S ×2 at 0.8789 0.5059 0.9024
Volume 183.4 Å³ per formula unit, formation energy -1048 kJ/mol

---

ZnAl2S4
Space group R3m (No. 160), 42 atoms in the conventional cell
Cell: a = 3.649 Å, c = 70.142 Å
Al ×3 at 0.0000 0.0000 0.3944
Al ×3 at 0.6667 0.3333 0.4461
Al ×3 at 0.6667 0.3333 0.5612
Al ×3 at 0.3333 0.6667 0.6127
Zn ×3 at 0.3333 0.6667 0.3421
Zn ×3 at 0.0000 0.0000 0.5088
S ×3 at 0.3333 0.6667 0.6648
S ×3 at 0.3333 0.6667 0.3784
S ×3 at 0.6667 0.3333 0.4142
S ×3 at 0.0000 0.0000 0.4581
S ×3 at 0.6667 0.3333 0.4982
S ×3 at 0.0000 0.0000 0.5452
S ×3 at 0.3333 0.6667 0.5809
S ×3 at 0.0000 0.0000 0.6247
Volume 134.8 Å³ per formula unit, formation energy -775 kJ/mol

---

ZnAl2S4
Space group Fd-3m (No. 227), 56 atoms in the conventional cell, origin choice 2
Cell: a = 9.978 Å
Al ×16 at 0.2500 0.7500 0.5000
Zn ×8 at 0.1250 0.6250 0.1250
S ×32 at 0.7597 0.9903 0.9903
Volume 124.2 Å³ per formula unit, formation energy -868 kJ/mol